# Median bond lengths in relaxed crystals (computed, from a machine-learned potential)

{"bond": "La–S", "neighbours": "8", "average length, median (Å)": "3.00", "average length, middle 80% (Å)": "2.95–3.04", "crystals": "100", "example": "La2S3"}
{"bond": "Ce–S", "neighbours": "8", "average length, median (Å)": "2.97", "average length, middle 80% (Å)": "2.92–3.02", "crystals": "66", "example": "CdCe2S4"}
{"bond": "Pr–S", "neighbours": "8", "average length, median (Å)": "2.95", "average length, middle 80% (Å)": "2.90–3.01", "crystals": "66", "example": "Pr4Tm11S22"}
{"bond": "Nd–S", "neighbours": "8", "average length, median (Å)": "2.94", "average length, middle 80% (Å)": "2.89–2.98", "crystals": "73", "example": "Nd6Nb5S16"}
{"bond": "Sm–S", "neighbours": "8", "average length, median (Å)": "2.93", "average length, middle 80% (Å)": "2.89–2.99", "crystals": "62", "example": "AgSm3SiS7"}
{"bond": "Eu–S", "neighbours": "8", "average length, median (Å)": "3.08", "average length, middle 80% (Å)": "2.91–3.17", "crystals": "41", "example": "RbEuAsS3"}
{"bond": "Gd–S", "neighbours": "8", "average length, median (Å)": "2.89", "average length, middle 80% (Å)": "2.87–2.93", "crystals": "27", "example": "Gd2S3"}
{"bond": "Tb–S", "neighbours": "8", "average length, median (Å)": "2.88", "average length, middle 80% (Å)": "2.84–2.93", "crystals": "27", "example": "AgTb5S8"}
{"bond": "Dy–S", "neighbours": "8", "average length, median (Å)": "2.88", "average length, middle 80% (Å)": "2.83–2.92", "crystals": "30", "example": "AgDy6Ge2S14"}
{"bond": "Ho–S", "neighbours": "8", "average length, median (Å)": "2.86", "average length, middle 80% (Å)": "2.81–2.91", "crystals": "18", "example": "Ho2HfS5"}
{"bond": "Er–S", "neighbours": "8", "average length, median (Å)": "2.87", "average length, middle 80% (Å)": "2.84–2.91", "crystals": "20", "example": "Er3CrS6"}
{"bond": "Tm–S", "neighbours": "8", "average length, median (Å)": "2.84", "average length, middle 80% (Å)": "2.79–2.90", "crystals": "9", "example": "Sm2TmS4"}
{"bond": "Yb–S", "neighbours": "8", "average length, median (Å)": "2.90", "average length, middle 80% (Å)": "2.78–3.01", "crystals": "7", "example": "YbDy2S4"}
{"bond": "Lu–S", "neighbours": "8", "average length, median (Å)": "2.78", "average length, middle 80% (Å)": "2.74–2.82", "crystals": "5", "example": "Lu3InS6"}

* * *

bond,neighbours,"average length, median (Å)","average length, middle 80% (Å)",crystals,example
La–Se,8,3.13,3.10–3.17,42,La2Se3
Ce–Se,8,3.09,3.06–3.14,28,Ce3Se4
Pr–Se,8,3.07,3.04–3.13,31,BaPr2Se4
Nd–Se,8,3.06,3.03–3.11,31,Nd6Ge3Se14
Pm–Se,8,3.05,2.99–3.22,4,Pm2Se3
Sm–Se,8,3.05,2.96–3.14,34,SrSm2Se4
Eu–Se,8,3.22,3.10–3.29,22,EuEr2Se4
Gd–Se,8,3.02,2.99–3.04,10,Gd3Se4
Tb–Se,8,3.02,2.93–3.05,14,TbMo6Se8
Dy–Se,8,2.97,2.91–3.03,6,DyMo6Se8
Ho–Se,8,2.96,2.91–3.03,4,CuHo3SiSe7
Er–Se,8,2.97,2.90–2.98,4,TlErP2Se6

* * *

bond        neighbours  average length, median (Å)  average length, middle 80% (Å)  crystals  example
La(III)–Se  8           3.15                        3.12–3.18                       11        AgLa5Se8
Ce(III)–Se  8           3.10                        3.06–3.13                       7         MgCe2Se4
Pr(III)–Se  8           3.08                        3.04–3.15                       8         CdPr2Se4
Nd(III)–Se  8           3.07                        3.06–3.13                       10        AgNd5Se8
Sm(III)–Se  8           3.05                        3.02–3.11                       7         Ag2Sm4Se7
Gd(III)–Se  8           3.02                        2.99–3.04                       5         Gd2ZrSe5

* * *

- La–N: neighbours 8, average length, median 2.65 Å, average length, middle 80% 2.60–2.72 Å, crystals 13, example La3Cr2N6
- Ce–N: neighbours 8, average length, median 2.61 Å, average length, middle 80% 2.52–2.66 Å, crystals 4, example Ce3Ta2N6
- Pr–N: neighbours 8, average length, median 2.60 Å, average length, middle 80% 2.59–2.66 Å, crystals 4, example Ba4Pr7BSi12N27
- Nd–N: neighbours 8, average length, median 2.60 Å, average length, middle 80% 2.57–2.64 Å, crystals 5, example Nd3B2N4